## Mixtures of solids and their lowest-energy products at 0 K (calculated)

BBr3 + Pm ⟶ B + PmBr3   -563 ± 10 kJ/mol
MoCl6 + 2 Tb ⟶ Mo + 2 TbCl3   -1503 ± 17 kJ/mol
AcN + GaN: no products of lower energy found
HgTe + Na2Te: no products of lower energy found